# Crystal structures (calculated, ±0.03 eV/atom)

### Ni2SiP4O14
Space group C2/c (No. 15), 84 atoms in the conventional cell
Cell: a = 16.863 Å, b = 4.874 Å, c = 12.153 Å, β = 103.71 °
Si ×4 at 0.5000 0.1640 0.2500; neighbours 4 O at 1.59 Å
Ni ×8 at 0.7523 0.6490 0.8709; neighbours 6 O at 1.95–2.23 Å
P ×8 at 0.8737 0.8700 0.3639; neighbours 4 O at 1.48–1.59 Å
P ×8 at 0.6364 0.8337 0.4157; neighbours 4 O at 1.48–1.58 Å
O ×8 at 0.5453 0.3559 0.1770; neighbours 1 P at 1.56 Å, 1 Si at 1.60 Å
O ×8 at 0.5953 0.2178 0.0182; neighbours 2 P at 1.58 Å
O ×8 at 0.6440 0.3379 0.6195; neighbours 1 P at 1.48 Å, 1 Ni at 1.95 Å
O ×8 at 0.5644 0.0283 0.8315; neighbours 1 P at 1.54 Å, 1 Si at 1.59 Å
O ×8 at 0.8056 0.3019 0.7928; neighbours 1 P at 1.52 Å, 2 Ni at 2.13–2.23 Å
O ×8 at 0.6541 0.5686 0.3672; neighbours 1 P at 1.48 Å, 1 Ni at 1.96 Å
O ×8 at 0.7059 0.9685 0.9555; neighbours 1 P at 1.51 Å, 2 Ni at 2.12–2.14 Å
Volume 242.6 Å³ per formula unit, formation energy -2.385 eV/atom

### BaAlTi4O7
Space group P6_3mc (No. 186), 26 atoms in the conventional cell
Cell: a = 6.003 Å, c = 10.143 Å
Ba ×2 at 0.3333 0.6667 0.0003; neighbours 12 O at 3.01–3.11 Å
Ti ×6 at 0.1643 0.3286 0.6823; neighbours 4 O at 1.98–2.02 Å, 1 Ti at 2.64 Å
Ti ×2 at 0.0000 0.0000 0.9835; neighbours 4 O at 1.95–1.97 Å, 3 Ti at 2.64 Å
Al ×2 at 0.3333 0.6667 0.3718; neighbours 6 O at 1.93 Å
O ×6 at 0.1871 0.3742 0.4888; neighbours 1 Al at 1.93 Å, 2 Ti at 1.95–1.98 Å, 2 Ba at 3.01 Å
O ×2 at 0.0000 0.0000 0.2888; neighbours 4 Ti at 1.97–2.02 Å
O ×6 at 0.5172 0.0344 0.7588; neighbours 1 Al at 1.93 Å, 2 Ti at 2.00 Å, 2 Ba at 3.05–3.11 Å
Volume 158.3 Å³ per formula unit, formation energy -2.809 eV/atom

### HoBi2IO4
Space group P4/mmm (No. 123), 8 atoms in the conventional cell
Cell: a = 3.882 Å, c = 9.488 Å
Ho ×1 at 0.0000 0.0000 0.0000; neighbours 8 O at 2.37 Å
Bi ×2 at 0.5000 0.5000 0.2587; neighbours 4 O at 2.23 Å, 4 I at 3.57 Å
I ×1 at 0.0000 0.0000 0.5000; neighbours 8 Bi at 3.57 Å
O ×4 at 0.0000 0.5000 0.1432; neighbours 2 Bi at 2.23 Å, 2 Ho at 2.37 Å
Volume 143.0 Å³ per formula unit, formation energy -2.058 eV/atom